Relaxed crystal structures (calculated, from a machine-learned potential, ±3 kJ/mol per atom)

Sr2MgZn2Sn2P4O16
Space group P1 (No. 1), 27 atoms in the conventional cell
Cell: a = 5.240 Å, b = 7.063 Å, c = 10.666 Å, α = 101.56 °, β = 101.73 °, γ = 97.04 °
Sr ×1 at 0.2269 0.7767 0.0213; neighbours 9 O at 2.47–3.03 Å
Sr ×1 at 0.7697 0.2025 0.9481; neighbours 9 O at 2.49–2.92 Å
Mg ×1 at 0.4419 0.0083 0.3373; neighbours 4 O at 1.97–2.20 Å
Zn ×1 at 0.0252 0.5274 0.6455; neighbours 3 O at 2.02–2.06 Å, 1 Sn at 2.61 Å
Zn ×1 at 0.0017 0.5503 0.2539; neighbours 4 O at 1.88–2.10 Å
Sn ×1 at 0.6086 0.9179 0.6146; neighbours 5 O at 2.13–2.91 Å
Sn ×1 at 0.2638 0.3040 0.4977; neighbours 4 O at 2.30–2.89 Å, 1 Zn at 2.61 Å
P ×1 at 0.3830 0.3552 0.2011; neighbours 4 O at 1.51–1.59 Å
P ×1 at 0.6063 0.6109 0.7970; neighbours 4 O at 1.51–1.57 Å
P ×1 at 0.8287 0.9323 0.2266; neighbours 4 O at 1.51–1.58 Å
P ×1 at 0.1701 0.0308 0.7541; neighbours 4 O at 1.52–1.56 Å
O ×1 at 0.7977 0.5592 0.9065; neighbours 1 P at 1.51 Å, 2 Sr at 2.49–2.64 Å
O ×1 at 0.6583 0.4088 0.1785; neighbours 1 P at 1.52 Å, 1 Zn at 1.88 Å, 1 Sr at 2.80 Å
O ×1 at 0.6656 0.8337 0.7977; neighbours 1 P at 1.56 Å, 1 Sn at 2.13 Å, 1 Sr at 2.70 Å
O ×1 at 0.9344 0.1411 0.7222; neighbours 1 P at 1.56 Å, 1 Sn at 2.13 Å, 1 Sr at 2.69 Å
O ×1 at 0.3213 0.5639 0.8107; neighbours 1 P at 1.53 Å, 1 Zn at 2.05 Å, 1 Sr at 2.61 Å
O ×1 at 0.0830 0.8258 0.6605; neighbours 1 P at 1.54 Å, 1 Zn at 2.06 Å, 2 Sn at 2.62–2.91 Å
O ×1 at 0.8547 0.1162 0.3369; neighbours 1 P at 1.54 Å, 1 Mg at 2.20 Å, 1 Sn at 2.49 Å
O ×1 at 0.2376 0.0398 0.9005; neighbours 1 P at 1.52 Å, 3 Sr at 2.47–2.92 Å
O ×1 at 0.3291 0.1369 0.1914; neighbours 1 P at 1.51 Å, 1 Mg at 1.98 Å, 1 Sr at 2.73 Å
O ×1 at 0.8070 0.9598 0.0881; neighbours 1 P at 1.51 Å, 3 Sr at 2.49–3.03 Å
O ×1 at 0.1746 0.4244 0.1032; neighbours 1 P at 1.55 Å, 1 Zn at 2.10 Å, 2 Sr at 2.53–2.80 Å
O ×1 at 0.3367 0.4652 0.3379; neighbours 1 P at 1.59 Å, 1 Zn at 2.02 Å, 1 Sn at 2.30 Å
O ×1 at 0.6452 0.5041 0.6602; neighbours 1 P at 1.57 Å, 1 Zn at 2.02 Å, 1 Sn at 2.43 Å
O ×1 at 0.5773 0.7997 0.2312; neighbours 1 P at 1.54 Å, 1 Mg at 1.97 Å, 1 Sr at 2.55 Å
O ×1 at 0.0730 0.8271 0.2644; neighbours 1 P at 1.58 Å, 1 Zn at 1.92 Å, 1 Mg at 2.09 Å, 1 Sr at 2.84 Å
O ×1 at 0.4166 0.1316 0.7191; neighbours 1 P at 1.55 Å, 2 Sn at 2.16–2.89 Å, 1 Sr at 2.66 Å
Volume 373.1 Å³ per formula unit, formation energy -6499 kJ/mol

Li2FeO3
Space group C2/m (No. 12), 24 atoms in the conventional cell
Cell: a = 5.158 Å, b = 8.317 Å, c = 5.144 Å, β = 113.39 °
Li ×2 at 0.5000 0.5000 0.5000; neighbours 6 O at 2.08–2.12 Å
Li ×2 at 0.0000 0.5000 0.0000; neighbours 6 O at 1.99–2.24 Å
Li ×4 at 0.5000 0.8369 0.5000; neighbours 6 O at 2.00–2.20 Å
Fe ×4 at 0.5000 0.6714 0.0000; neighbours 6 O at 1.81–2.12 Å
O ×4 at 0.7110 0.5000 0.2302; neighbours 2 Fe at 1.90 Å, 4 Li at 2.08–2.24 Å
O ×8 at 0.7382 0.8207 0.2292; neighbours 2 Fe at 1.81–2.12 Å, 4 Li at 1.99–2.20 Å
Volume 50.6 Å³ per formula unit, formation energy -1083 kJ/mol


Relaxed crystal structures (±0.03 eV per atom)

Cs3Mo2BrO7
Space group P6_3/mmc (No. 194), 26 atoms in the conventional cell
Cell: a = 6.311 Å, c = 16.529 Å
Cs ×4 at 0.6667 0.3333 0.4568
Cs ×2 at 0.3333 0.6667 0.2500
Mo ×4 at 0.0000 0.0000 0.3641
Br ×2 at 0.6667 0.3333 0.2500
O ×2 at 0.0000 0.0000 0.2500
O ×12 at 0.7025 0.8513 0.4010
Volume 285.0 Å³ per formula unit, formation energy -28.26 eV per formula unit

---

BaCaEuNbO6
Space group P1 (No. 1), 40 atoms in the conventional cell
Cell: a = 8.254 Å, b = 8.259 Å, c = 8.283 Å, α = 89.91 °, β = 89.86 °, γ = 89.91 °
Ba ×1 at 0.0065 0.0002 0.9736
Ba ×1 at 0.5055 0.5014 0.5164
Ba ×1 at 0.4994 0.5040 0.0166
Ba ×1 at 0.0011 0.0080 0.4739
Ca ×1 at 0.7566 0.7460 0.2604
Ca ×1 at 0.2579 0.7524 0.7584
Ca ×1 at 0.2407 0.2631 0.2521
Ca ×1 at 0.7412 0.2367 0.7542
Eu ×1 at 0.0013 0.4977 0.5745
Eu ×1 at 0.4830 0.9894 0.4985
Eu ×1 at 0.4992 0.9979 0.0754
Eu ×1 at 0.9836 0.4854 0.9969
Nb ×1 at 0.2639 0.2437 0.7462
Nb ×1 at 0.7491 0.2587 0.2514
Nb ×1 at 0.7462 0.7533 0.7548
Nb ×1 at 0.2392 0.7414 0.2495
O ×1 at 0.0175 0.2969 0.8002
O ×1 at 0.9755 0.2239 0.1909
O ×1 at 0.9904 0.6894 0.8096
O ×1 at 0.0198 0.8069 0.2156
O ×1 at 0.3074 0.1945 0.9728
O ×1 at 0.3023 0.8119 0.0221
O ×1 at 0.6949 0.1877 0.0209
O ×1 at 0.6937 0.8002 0.9822
O ×1 at 0.2242 0.0165 0.6912
O ×1 at 0.8055 0.9729 0.7140
O ×1 at 0.2985 0.9924 0.3010
O ×1 at 0.6895 0.0192 0.3101
O ×1 at 0.4839 0.2101 0.6647
O ×1 at 0.5147 0.2940 0.2747
O ×1 at 0.5238 0.7834 0.6805
O ×1 at 0.4792 0.7301 0.2878
O ×1 at 0.1873 0.3017 0.5174
O ×1 at 0.1995 0.6918 0.4783
O ×1 at 0.8043 0.3056 0.4768
O ×1 at 0.8101 0.6928 0.5256
O ×1 at 0.2921 0.4775 0.7731
O ×1 at 0.7292 0.5120 0.7919
O ×1 at 0.2033 0.5249 0.1677
O ×1 at 0.7788 0.4845 0.1779
Volume 141.2 Å³ per formula unit, formation energy -32.69 eV per formula unit

---

Rb3NiF6
Space group I4/mmm (No. 139), 20 atoms in the conventional cell
Cell: a = 6.184 Å, c = 9.133 Å
Rb ×4 at 0.5000 0.0000 0.7500
Rb ×2 at 0.5000 0.5000 0.0000
Ni ×2 at 0.0000 0.0000 0.0000
F ×4 at 0.5000 0.5000 0.7171
F ×8 at 0.7937 0.7937 0.0000
Volume 174.6 Å³ per formula unit, formation energy -25.78 eV per formula unit